Crystal structures (computed, from a machine-learned potential, ±0.04 eV per atom)

Ba2CaCo8YO14
Space group P1 (No. 1), 26 atoms in the conventional cell
Cell: a = 6.389 Å, b = 6.395 Å, c = 10.096 Å, α = 90.04 °, β = 90.07 °, γ = 119.85 °
Ba ×1 at 0.6631 0.3257 0.0129; neighbours 6 O at 2.58–2.72 Å
Ba ×1 at 0.0011 0.0058 0.5083; neighbours 6 O at 2.51–2.79 Å
Ca ×1 at 0.9959 0.9961 0.9657; neighbours 6 O at 2.30–2.58 Å
Y ×1 at 0.6637 0.3346 0.4696; neighbours 6 O at 2.22–2.39 Å
Co ×1 at 0.5482 0.9970 0.7210; neighbours 4 O at 1.91–2.00 Å
Co ×1 at 0.3354 0.6746 0.4590; neighbours 4 O at 1.96–1.98 Å
Co ×1 at 0.0025 0.5543 0.7188; neighbours 4 O at 1.84–1.94 Å
Co ×1 at 0.4460 0.4477 0.7216; neighbours 4 O at 1.92–2.00 Å
Co ×1 at 0.1097 0.7744 0.2204; neighbours 4 O at 1.85–1.96 Å
Co ×1 at 0.6633 0.8852 0.2225; neighbours 4 O at 1.93–2.01 Å
Co ×1 at 0.2214 0.3366 0.2207; neighbours 4 O at 1.83–1.97 Å
Co ×1 at 0.3346 0.6596 0.9565; neighbours 4 O at 1.94–2.01 Å
O ×1 at 0.6007 0.9806 0.3948; neighbours 2 Co at 1.95 Å, 1 Y at 2.22 Å, 1 Ba at 2.73 Å
O ×1 at 0.8585 0.2471 0.6455; neighbours 2 Co at 1.86–1.98 Å, 1 Y at 2.39 Å, 1 Ba at 2.55 Å
O ×1 at 0.0249 0.6279 0.3900; neighbours 2 Co at 1.90–1.98 Å, 1 Y at 2.28 Å, 1 Ba at 2.77 Å
O ×1 at 0.3873 0.1508 0.6352; neighbours 2 Co at 1.94 Å, 1 Y at 2.29 Å, 1 Ba at 2.51 Å
O ×1 at 0.7728 0.6211 0.6428; neighbours 2 Co at 1.88–1.98 Å, 1 Y at 2.37 Å, 1 Ba at 2.54 Å
O ×1 at 0.0551 0.6803 0.8872; neighbours 2 Co at 1.84–1.98 Å, 1 Ca at 2.37 Å, 1 Ba at 2.72 Å
O ×1 at 0.3785 0.4100 0.3883; neighbours 2 Co at 1.90–1.98 Å, 1 Y at 2.26 Å, 1 Ba at 2.79 Å
O ×1 at 0.8153 0.7117 0.1532; neighbours 2 Co at 1.85–1.93 Å, 1 Ca at 2.48 Å, 1 Ba at 2.58 Å
O ×1 at 0.6281 0.9374 0.8945; neighbours 2 Co at 1.91–1.94 Å, 1 Ca at 2.30 Å, 1 Ba at 2.66 Å
O ×1 at 0.2857 0.0936 0.1641; neighbours 2 Co at 1.86–1.88 Å, 1 Ca at 2.58 Å, 1 Ba at 2.61 Å
O ×1 at 0.3273 0.6645 0.1560; neighbours 4 Co at 1.96–2.01 Å
O ×1 at 0.9115 0.1923 0.1569; neighbours 2 Co at 1.83–1.93 Å, 1 Ca at 2.50 Å, 1 Ba at 2.59 Å
O ×1 at 0.3098 0.3608 0.8959; neighbours 2 Co at 1.92–1.94 Å, 1 Ca at 2.30 Å, 1 Ba at 2.65 Å
O ×1 at 0.3262 0.6639 0.6543; neighbours 4 Co at 1.94–2.00 Å
Volume 357.8 Å³ per formula unit, formation energy -47.93 eV per formula unit

Hg2ClO
Space group C2/c (No. 15), 32 atoms in the conventional cell
Cell: a = 11.716 Å, b = 6.853 Å, c = 9.346 Å, β = 106.13 °
Hg ×4 at 0.2500 0.2500 0.5000; neighbours 2 O at 2.00 Å, 2 Cl at 3.12 Å
Hg ×4 at 0.0000 0.6547 0.7500; neighbours 2 O at 2.02 Å, 2 Cl at 2.99 Å
Hg ×8 at 0.0435 0.2286 0.8921; neighbours 1 O at 2.42 Å, 1 Cl at 2.46 Å, 1 Hg at 2.57 Å
Cl ×8 at 0.6794 0.6335 0.1341; neighbours 3 Hg at 2.46–3.12 Å
O ×8 at 0.0863 0.6424 0.9688; neighbours 3 Hg at 2.00–2.42 Å
Volume 90.1 Å³ per formula unit, formation energy -2.12 eV per formula unit

Na2Cu3Bi2As2O13
Space group C2 (No. 5), 44 atoms in the conventional cell
Cell: a = 9.734 Å, b = 5.203 Å, c = 12.673 Å, β = 107.84 °
Na ×4 at 0.3329 0.4588 0.9168; neighbours 5 O at 2.24–2.98 Å
Cu ×2 at 0.5000 0.4976 0.5000; neighbours 6 O at 1.94–2.47 Å
Cu ×4 at 0.1778 0.4775 0.6693; neighbours 4 O at 1.90–1.95 Å
Bi ×4 at 0.3394 0.9944 0.5983; neighbours 6 O at 2.17–2.80 Å
As ×4 at 0.5921 0.4828 0.7841; neighbours 4 O at 1.65–1.72 Å
O ×4 at 0.4388 0.5194 0.6755; neighbours 1 As at 1.70 Å, 1 Cu at 2.47 Å, 1 Bi at 2.72 Å
O ×4 at 0.2254 0.1723 0.7629; neighbours 1 As at 1.72 Å, 1 Cu at 1.95 Å, 1 Na at 2.42 Å, 1 Bi at 2.80 Å
O ×4 at 0.5643 0.5483 0.9037; neighbours 1 As at 1.65 Å, 2 Na at 2.24–2.35 Å
O ×4 at 0.1531 0.6764 0.7881; neighbours 1 As at 1.70 Å, 1 Cu at 1.90 Å, 1 Na at 2.29 Å
O ×4 at 0.8489 0.7468 0.4414; neighbours 2 Cu at 1.94 Å, 2 Bi at 2.17–2.41 Å
O ×4 at 0.8479 0.2537 0.4564; neighbours 2 Cu at 1.93–1.94 Å, 2 Bi at 2.20 Å
O ×2 at 0.5000 0.9818 0.0000; neighbours 2 Na at 2.98 Å
Volume 305.5 Å³ per formula unit, formation energy -26.78 eV per formula unit

V3S4
Space group C2/m (No. 12), 14 atoms in the conventional cell
Cell: a = 12.560 Å, b = 3.246 Å, c = 5.826 Å, β = 115.15 °
V ×2 at 0.5000 0.5000 0.5000; neighbours 6 S at 2.39–2.43 Å
V ×4 at 0.7582 0.5000 0.8147; neighbours 6 S at 2.31–2.54 Å, 2 V at 2.78 Å
S ×4 at 0.8599 0.5000 0.5204; neighbours 5 V at 2.43–2.54 Å
S ×4 at 0.8906 0.0000 0.0501; neighbours 4 V at 2.31–2.39 Å
Volume 107.5 Å³ per formula unit, formation energy -8.23 eV per formula unit

CdMn4S5
Space group I4/m (No. 87), 20 atoms in the conventional cell
Cell: a = 8.293 Å, c = 5.246 Å
Mn ×8 at 0.8006 0.6028 0.0000; neighbours 6 S at 2.58–2.63 Å
Cd ×2 at 0.0000 0.0000 0.0000; neighbours 6 S at 2.62–2.69 Å
S ×8 at 0.1039 0.6932 0.0000; neighbours 5 Mn at 2.58–2.62 Å, 1 Cd at 2.69 Å
S ×2 at 0.0000 0.0000 0.5000; neighbours 2 Cd at 2.62 Å, 4 Mn at 2.63 Å
Volume 180.4 Å³ per formula unit, formation energy -10.44 eV per formula unit

PuCP2O7
Space group P2_1 (No. 4), 22 atoms in the conventional cell
Cell: a = 6.988 Å, b = 5.365 Å, c = 8.265 Å, β = 94.19 °
Pu ×2 at 0.8453 0.1872 0.6458; neighbours 7 O at 1.83–2.60 Å
P ×2 at 0.5209 0.7238 0.7079; neighbours 3 O at 1.49–1.57 Å, 1 C at 1.77 Å
P ×2 at 0.1577 0.7724 0.9162; neighbours 3 O at 1.48–1.63 Å, 1 C at 1.72 Å
C ×2 at 0.3925 0.7065 0.8850; neighbours 1 O at 1.45 Å, 2 P at 1.72–1.77 Å
O ×2 at 0.6233 0.9827 0.7277; neighbours 1 P at 1.57 Å, 1 Pu at 2.05 Å
O ×2 at 0.3322 0.0235 0.2992; neighbours 1 P at 1.49 Å, 1 Pu at 2.25 Å
O ×2 at 0.0908 0.8079 0.0810; neighbours 1 P at 1.48 Å, 1 Pu at 2.36 Å
O ×2 at 0.0354 0.3790 0.5680; neighbours 2 Pu at 1.83–2.60 Å
O ×2 at 0.2570 0.5024 0.8865; neighbours 1 C at 1.45 Å, 1 P at 1.63 Å
O ×2 at 0.9652 0.3722 0.2235; neighbours 1 P at 1.49 Å, 1 Pu at 2.36 Å
O ×2 at 0.3678 0.7262 0.5708; neighbours 1 P at 1.50 Å, 1 Pu at 2.25 Å
Volume 154.5 Å³ per formula unit, formation energy -20.92 eV per formula unit